Relaxed crystal structures (computed, ±0.05 eV per atom)

### CuPbDySe3
Space group Pnma (No. 62), 24 atoms in the conventional cell
Cell: a = 10.503 Å, b = 4.039 Å, c = 13.324 Å
Dy ×4; neighbours 6 Se at 2.82–2.87 Å
Cu ×4; neighbours 4 Se at 2.44–2.50 Å
Pb ×4; neighbours 7 Se at 3.10–3.26 Å
Se ×4; neighbours 2 Cu at 2.50 Å, 2 Dy at 2.84 Å, 2 Pb at 3.10 Å
Se ×4; neighbours 1 Cu at 2.46 Å, 2 Dy at 2.87 Å, 3 Pb at 3.11–3.26 Å
Se ×4; neighbours 1 Cu at 2.44 Å, 2 Dy at 2.82 Å, 2 Pb at 3.14 Å
Volume 141.3 Å³ per formula unit, formation energy -7.00 eV per formula unit

### PmDyCu2
Space group Fm-3m (No. 225), 16 atoms in the conventional cell
Cell: a = 6.966 Å
Pm ×4; neighbours 8 Cu at 3.02 Å, 6 Dy at 3.48 Å, 12 Pm at 4.93 Å
Dy ×4; neighbours 8 Cu at 3.02 Å, 6 Pm at 3.48 Å
Cu ×8; neighbours 4 Dy at 3.02 Å, 4 Pm at 3.02 Å
Volume 84.5 Å³ per formula unit, formation energy -0.81 eV per formula unit
Same arrangement of atoms: MgThZn2, PaAu2Hg

### Dy2PtCu
Space group Fm-3m (No. 225), 16 atoms in the conventional cell
Cell: a = 6.886 Å
Dy ×8; neighbours 4 Pt at 2.98 Å, 4 Cu at 2.98 Å, 6 Dy at 3.44 Å
Cu ×4; neighbours 8 Dy at 2.98 Å
Pt ×4; neighbours 8 Dy at 2.98 Å
Volume 81.6 Å³ per formula unit, formation energy -2.98 eV per formula unit
Same arrangement of atoms: Ru2GaSi, Pm2ZnPb, La2ZnGa, Ho2HgIn